## Crystal structures (calculated, ±0.05 eV/atom)

DyClO
Space group P4/nmm (No. 129), 6 atoms in the conventional cell, origin choice 2
Cell: a = 3.880 Å, c = 6.596 Å
Dy ×2 at 0.2500 0.2500 0.1704; neighbours 4 O at 2.24 Å, 6 Cl at 3.02–3.57 Å
Cl ×2 at 0.2500 0.2500 0.6288; neighbours 6 Dy at 3.02–3.57 Å
O ×2 at 0.2500 0.7500 0.0000; neighbours 4 Dy at 2.24 Å
Volume 49.6 Å³ per formula unit, formation energy -3.443 eV/atom

Cr2TeSe
Space group P-6m2 (No. 187), 4 atoms in the conventional cell
Cell: a = 3.879 Å, c = 6.298 Å
Cr ×2 at 0.3333 0.6667 0.2343; neighbours 3 Se at 2.68 Å, 3 Te at 2.80 Å
Te ×1 at 0.6667 0.3333 0.5000; neighbours 6 Cr at 2.80 Å
Se ×1 at 0.0000 0.0000 0.0000; neighbours 6 Cr at 2.68 Å
Volume 82.1 Å³ per formula unit, formation energy -0.358 eV/atom

Ca3AlFeSi3O12
Space group Ia-3 (No. 206), 160 atoms in the conventional cell
Cell: a = 11.912 Å
Ca ×24 at 0.0000 0.7500 0.3728; neighbours 8 O at 2.33–2.50 Å
Al ×8 at 0.0000 0.0000 0.5000; neighbours 6 O at 1.93 Å
Fe ×8 at 0.2500 0.7500 0.2500; neighbours 6 O at 2.00 Å
Si ×24 at 0.5000 0.2500 0.6210; neighbours 4 O at 1.64 Å
O ×48 at 0.5450 0.8485 0.9642; neighbours 1 Si at 1.64 Å, 1 Al at 1.93 Å, 2 Ca at 2.33–2.50 Å
O ×48 at 0.7920 0.5948 0.7006; neighbours 1 Si at 1.64 Å, 1 Fe at 2.00 Å, 2 Ca at 2.34–2.47 Å
Volume 211.3 Å³ per formula unit, formation energy -3.234 eV/atom

InRe2C9O9
Space group P2_1/c (No. 14), 84 atoms in the conventional cell
Cell: a = 6.695 Å, b = 16.122 Å, c = 13.997 Å, β = 117.48 °
In ×4 at 0.7192 0.9364 0.3539; neighbours 1 Re at 2.73 Å, 1 O at 2.90 Å
Re ×4 at 0.4237 0.8723 0.1583; neighbours 5 C at 1.97–2.00 Å, 1 In at 2.73 Å
Re ×4 at 0.0189 0.5811 0.0689; neighbours 4 C at 1.94–1.99 Å, 1 Re at 3.19 Å
C ×4 at 0.7593 0.3789 0.9782; neighbours 1 O at 1.15 Å, 1 Re at 1.99 Å
C ×4 at 0.1346 0.3129 0.9606; neighbours 1 O at 1.15 Å, 1 Re at 1.94 Å
C ×4 at 0.2034 0.4676 0.8919; neighbours 1 O at 1.15 Å, 1 Re at 1.97 Å
C ×4 at 0.7792 0.3935 0.7815; neighbours 1 O at 1.15 Å, 1 Re at 1.94 Å
C ×4 at 0.7713 0.3362 0.2759; neighbours 1 O at 1.14 Å, 1 Re at 2.00 Å
C ×4 at 0.7298 0.4827 0.3689; neighbours 1 O at 1.14 Å, 1 Re at 2.00 Å
C ×4 at 0.3618 0.4180 0.3903; neighbours 1 O at 1.14 Å, 1 Re at 1.99 Å
C ×4 at 0.4060 0.2652 0.2972; neighbours 1 O at 1.14 Å, 1 Re at 2.00 Å
C ×4 at 0.7815 0.3298 0.4865; neighbours 1 O at 1.14 Å, 1 Re at 1.97 Å
O ×4 at 0.6307 0.3552 0.0044; neighbours 1 C at 1.15 Å
O ×4 at 0.2187 0.2487 0.9724; neighbours 1 C at 1.15 Å
O ×4 at 0.3328 0.4951 0.8679; neighbours 1 C at 1.15 Å, 1 In at 2.90 Å
O ×4 at 0.6646 0.3747 0.6932; neighbours 1 C at 1.15 Å
O ×4 at 0.8859 0.3183 0.2391; neighbours 1 C at 1.14 Å
O ×4 at 0.8178 0.5452 0.3822; neighbours 1 C at 1.14 Å
O ×4 at 0.2387 0.4464 0.4165; neighbours 1 C at 1.14 Å
O ×4 at 0.3132 0.2034 0.2726; neighbours 1 C at 1.14 Å
O ×4 at 0.8977 0.3046 0.5701; neighbours 1 C at 1.14 Å
Volume 335.1 Å³ per formula unit, formation energy -0.747 eV/atom

LuPd2In
Space group Fm-3m (No. 225), 16 atoms in the conventional cell
Cell: a = 6.596 Å
Lu ×4 at 0.0000 0.0000 0.5000; neighbours 8 Pd at 2.86 Å, 6 In at 3.30 Å, 12 Lu at 4.66 Å
In ×4 at 0.5000 0.0000 0.5000; neighbours 8 Pd at 2.86 Å, 6 Lu at 3.30 Å
Pd ×8 at 0.7500 0.2500 0.2500; neighbours 4 Lu at 2.86 Å, 4 In at 2.86 Å, 6 Pd at 3.30 Å
Volume 71.8 Å³ per formula unit, formation energy -0.948 eV/atom

Ni18MnO20
Space group I4/mmm (No. 139), 156 atoms in the conventional cell
Cell: a = 5.882 Å, c = 41.514 Å
Mn ×4 at 0.0000 0.0000 0.1999; neighbours 6 O at 1.89–1.97 Å
Ni ×4 at 0.0000 0.0000 0.5998; neighbours 6 O at 1.98–2.10 Å
Ni ×8 at 0.0000 0.5000 0.1005; neighbours 6 O at 2.08 Å
Ni ×4 at 0.0000 0.0000 0.1006; neighbours 6 O at 2.06–2.15 Å
Ni ×16 at 0.7434 0.7434 0.1510; neighbours 6 O at 2.03–2.14 Å
Ni ×8 at 0.5000 0.0000 0.2003; neighbours 6 O at 2.06–2.09 Å
Ni ×8 at 0.7500 0.2500 0.2500; neighbours 6 O at 2.07–2.09 Å
Ni ×16 at 0.7498 0.2502 0.4498; neighbours 6 O at 2.08 Å
Ni ×4 at 0.0000 0.5000 0.5000; neighbours 6 O at 2.08 Å
Ni ×2 at 0.5000 0.5000 0.5000; neighbours 6 O at 2.08 Å
Ni ×2 at 0.0000 0.0000 0.5000; neighbours 6 O at 2.07 Å
O ×16 at 0.2479 0.2479 0.1004; neighbours 6 Ni at 2.06–2.10 Å
O ×4 at 0.5000 0.5000 0.1475; neighbours 5 Ni at 1.98–2.03 Å
O ×8 at 0.5000 0.0000 0.1506; neighbours 6 Ni at 2.06–2.08 Å
O ×4 at 0.0000 0.0000 0.1525; neighbours 1 Mn at 1.97 Å, 5 Ni at 2.14–2.15 Å
O ×16 at 0.2282 0.7718 0.2003; neighbours 1 Mn at 1.90 Å, 4 Ni at 2.06–2.09 Å
O ×4 at 0.0000 0.0000 0.2453; neighbours 1 Mn at 1.89 Å, 4 Ni at 2.09 Å
O ×4 at 0.5000 0.0000 0.2500; neighbours 6 Ni at 2.06–2.08 Å
O ×4 at 0.0000 0.0000 0.4502; neighbours 6 Ni at 2.07 Å
O ×8 at 0.0000 0.5000 0.4498; neighbours 6 Ni at 2.08 Å
O ×4 at 0.5000 0.5000 0.4498; neighbours 6 Ni at 2.08–2.09 Å
O ×8 at 0.2502 0.7498 0.5000; neighbours 6 Ni at 2.08 Å
Volume 359.1 Å³ per formula unit, formation energy -1.283 eV/atom

CdTiO3
Space group Pmc2_1 (No. 26), 20 atoms in the conventional cell
Cell: a = 7.578 Å, b = 5.290 Å, c = 5.416 Å
Ti ×4 at 0.2492 0.7550 0.5144; neighbours 6 O at 1.88–2.05 Å
Cd ×2 at 0.5000 0.7539 0.9628; neighbours 6 O at 2.21–2.62 Å
Cd ×2 at 0.0000 0.2620 0.5450; neighbours 6 O at 2.26–2.54 Å
O ×4 at 0.2017 0.4482 0.2915; neighbours 2 Ti at 1.88–2.05 Å, 2 Cd at 2.28–2.54 Å
O ×4 at 0.2986 0.9501 0.1970; neighbours 2 Ti at 1.88–2.04 Å, 2 Cd at 2.24–2.62 Å
O ×2 at 0.0000 0.8432 0.4642; neighbours 2 Ti at 1.96 Å, 2 Cd at 2.26–2.34 Å
O ×2 at 0.5000 0.3403 0.0245; neighbours 2 Ti at 1.97 Å, 2 Cd at 2.21–2.43 Å
Volume 54.3 Å³ per formula unit, formation energy -2.535 eV/atom

SbPO2F6
Space group P-1 (No. 2), 20 atoms in the conventional cell
Cell: a = 5.462 Å, b = 7.291 Å, c = 7.292 Å, α = 87.93 °, β = 77.19 °, γ = 83.99 °
Sb ×2 at 0.5839 0.2353 0.7531; neighbours 4 F at 1.85–1.87 Å, 2 O at 2.00 Å
P ×2 at 0.2269 0.1942 0.1685; neighbours 2 O at 1.50 Å, 2 F at 1.50 Å
O ×2 at 0.5609 0.7311 0.9712; neighbours 1 P at 1.50 Å, 1 Sb at 2.00 Å
O ×2 at 0.7843 0.0101 0.8278; neighbours 1 P at 1.50 Å, 1 Sb at 2.00 Å
F ×2 at 0.3897 0.4455 0.7011; neighbours 1 Sb at 1.85 Å
F ×2 at 0.2404 0.2603 0.3586; neighbours 1 P at 1.50 Å
F ×2 at 0.0219 0.7187 0.8635; neighbours 1 P at 1.50 Å
F ×2 at 0.7333 0.1844 0.5038; neighbours 1 Sb at 1.85 Å
F ×2 at 0.8422 0.3670 0.7873; neighbours 1 Sb at 1.85 Å
F ×2 at 0.3279 0.0837 0.7549; neighbours 1 Sb at 1.87 Å
Volume 140.8 Å³ per formula unit, formation energy -2.478 eV/atom